## Crystal structure (calculated, from a machine-learned potential, ±1.2 kcal/mol per atom)

Mg14ZrCd
Space group P-6m2 (No. 187), 16 atoms in the conventional cell
Cell: a = 6.374 Å, c = 10.121 Å
Mg ×3 at 0.6744 0.8372 0.0000; neighbours 10 Mg at 3.10–3.26 Å, 2 Zr at 3.19 Å
Mg ×3 at 0.6630 0.8315 0.5000; neighbours 10 Mg at 3.15–3.22 Å, 2 Cd at 3.19 Å
Mg ×6 at 0.8293 0.1707 0.2503; neighbours 1 Cd at 3.10 Å, 1 Zr at 3.10 Å, 10 Mg at 3.11–3.26 Å
Mg ×2 at 0.3333 0.6667 0.2428; neighbours 12 Mg at 3.10–3.19 Å
Zr ×1 at 0.6667 0.3333 0.0000; neighbours 12 Mg at 3.10–3.19 Å
Cd ×1 at 0.6667 0.3333 0.5000; neighbours 12 Mg at 3.10–3.19 Å
Volume 356.1 Å³ per formula unit, formation energy 1 kcal/mol
Same arrangement of atoms: CaMg14Al, KMg14Cd, Mg14CeZn, Mg14VBi

---

## Crystal structures

### SrIn
Space group Fdd2 (No. 43), 64 atoms in the conventional cell
Cell: a = 9.994 Å, b = 25.721 Å, c = 8.308 Å
Sr ×16 at 0.3504 0.6793 0.2516; neighbours 7 In at 3.33–3.70 Å, 9 Sr at 3.98–4.58 Å
Sr ×16 at 0.3538 0.9226 0.5164; neighbours 7 In at 3.37–3.56 Å, 8 Sr at 3.98–4.58 Å
In ×16 at 0.8804 0.7868 0.4642; neighbours 3 In at 3.16–3.42 Å, 7 Sr at 3.33–3.68 Å
In ×16 at 0.8755 0.5350 0.3030; neighbours 3 In at 3.07–3.42 Å, 7 Sr at 3.34–3.70 Å
Volume 66.7 Å³ per formula unit, formation energy -23 kcal/mol

### OsN
Space group I-4m2 (No. 119), 4 atoms in the conventional cell
Cell: a = 2.811 Å, c = 5.653 Å
Os ×2 at 0.0000 0.5000 0.7500; neighbours 4 N at 1.99 Å
N ×2 at 0.5000 0.5000 0.5000; neighbours 4 Os at 1.99 Å
Volume 22.3 Å³ per formula unit, formation energy 35 kcal/mol

### Nd3Tm2Ga3O12
Space group Ia-3d (No. 230), 160 atoms in the conventional cell
Cell: a = 12.872 Å
Nd ×24 at 0.6250 0.5000 0.7500; neighbours 8 O at 2.45–2.53 Å
Tm ×16 at 0.5000 0.5000 0.5000; neighbours 6 O at 2.21 Å
Ga ×24 at 0.8750 0.5000 0.7500; neighbours 4 O at 1.86 Å
O ×96 at 0.5919 0.6910 0.7806; neighbours 1 Ga at 1.86 Å, 1 Tm at 2.21 Å, 2 Nd at 2.45–2.53 Å
Volume 266.6 Å³ per formula unit, formation energy -1533 kcal/mol